# Crystal structures (computed, machine-learned potential, ±0.03 eV/atom)

Ba3P2Se4O4
Space group P-1 (No. 2), 26 atoms in the conventional cell
Cell: a = 6.761 Å, b = 7.080 Å, c = 12.587 Å, α = 82.45 °, β = 78.74 °, γ = 80.93 °
Ba ×2 at 0.6448 0.6835 0.3758; neighbours 5 O at 2.64–2.84 Å, 5 Se at 3.37–3.88 Å
Ba ×2 at 0.9618 0.8141 0.6502; neighbours 5 O at 2.67–3.06 Å, 5 Se at 3.30–4.10 Å
Ba ×2 at 0.2885 0.7285 0.1113; neighbours 2 O at 2.60–2.94 Å, 9 Se at 3.38–4.30 Å
P ×2 at 0.1379 0.6968 0.3854; neighbours 4 O at 1.53–1.55 Å
P ×2 at 0.3956 0.8025 0.8081; neighbours 4 Se at 2.18–2.20 Å
Se ×2 at 0.6608 0.7683 0.8897; neighbours 1 P at 2.20 Å, 4 Ba at 3.30–3.63 Å
Se ×2 at 0.5315 0.1654 0.3702; neighbours 1 P at 2.19 Å, 5 Ba at 3.37–3.88 Å
Se ×2 at 0.7534 0.4558 0.1404; neighbours 1 P at 2.19 Å, 5 Ba at 3.46–4.30 Å
Se ×2 at 0.8014 0.9434 0.1328; neighbours 1 P at 2.18 Å, 5 Ba at 3.38–4.10 Å
O ×2 at 0.0686 0.5612 0.3184; neighbours 1 P at 1.54 Å, 3 Ba at 2.67–2.94 Å
O ×2 at 0.9492 0.8291 0.4376; neighbours 1 P at 1.55 Å, 3 Ba at 2.68–2.73 Å
O ×2 at 0.2523 0.5945 0.4750; neighbours 1 P at 1.53 Å, 3 Ba at 2.64–3.06 Å
O ×2 at 0.2801 0.8234 0.3052; neighbours 1 P at 1.55 Å, 3 Ba at 2.60–2.88 Å
Volume 290.2 Å³ per formula unit, formation energy -2.296 eV/atom

---

BaSnP2O8
Space group C2/m (No. 12), 24 atoms in the conventional cell
Cell: a = 8.141 Å, b = 5.229 Å, c = 7.851 Å, β = 94.80 °
Ba ×2 at 0.0000 0.0000 0.0000; neighbours 10 O at 2.77–3.12 Å
Sn ×2 at 0.5000 0.5000 0.5000; neighbours 6 O at 1.99–2.04 Å
P ×4 at 0.3722 0.0000 0.7080; neighbours 4 O at 1.51–1.55 Å
O ×8 at 0.4816 0.2402 0.6904; neighbours 1 P at 1.55 Å, 1 Sn at 2.04 Å, 1 Ba at 2.78 Å
O ×4 at 0.2425 0.0000 0.5568; neighbours 1 P at 1.52 Å, 1 Sn at 1.99 Å
O ×4 at 0.3123 0.0000 0.8845; neighbours 1 P at 1.51 Å, 3 Ba at 2.77–3.12 Å
Volume 166.5 Å³ per formula unit, formation energy -2.725 eV/atom